Crystal structures (computed, from a machine-learned potential, ±0.05 eV per atom)

Ag3As
Space group I4/mmm (No. 139), 8 atoms in the conventional cell
Cell: a = 4.095 Å, c = 8.219 Å
Ag ×4 at 0.5000 0.0000 0.7500; neighbours 8 Ag at 2.90 Å, 4 As at 2.90 Å
Ag ×2 at 0.0000 0.0000 0.5000; neighbours 4 As at 2.90 Å, 8 Ag at 2.90 Å
As ×2 at 0.5000 0.5000 0.5000; neighbours 12 Ag at 2.90 Å
Volume 68.9 Å³ per formula unit, formation energy 0.35 eV per formula unit

---

BaH4Br2O2
Space group C2/c (No. 15), 36 atoms in the conventional cell
Cell: a = 10.380 Å, b = 7.109 Å, c = 8.296 Å, β = 113.69 °
Ba ×4 at 0.5000 0.6013 0.7500; neighbours 4 O at 2.78–2.88 Å, 6 Br at 3.36–3.47 Å
H ×8 at 0.5895 0.1831 0.9526; neighbours 1 O at 0.97 Å
H ×8 at 0.4281 0.1841 0.8699; neighbours 1 O at 0.97 Å
Br ×8 at 0.7188 0.9731 0.8513; neighbours 3 Ba at 3.36–3.47 Å
O ×8 at 0.5088 0.2601 0.9416; neighbours 2 H at 0.97 Å, 2 Ba at 2.78–2.88 Å
Volume 140.2 Å³ per formula unit, formation energy -14.64 eV per formula unit